Relaxed crystal structures (computed, from a machine-learned potential, ±0.7 kcal/mol per atom)

### EuBi2TiNbO9
Space group P2_1 (No. 4), 28 atoms in the conventional cell
Cell: a = 5.355 Å, b = 5.393 Å, c = 12.688 Å, β = 101.78 °
Eu ×2 at 0.2560 0.9776 0.5003
Ti ×2 at 0.8336 0.0108 0.6705
Nb ×2 at 0.6756 0.0145 0.3291
Bi ×2 at 0.4778 0.9655 0.8962
Bi ×2 at 0.0707 0.9599 0.1023
O ×2 at 0.2405 0.2313 0.0015
O ×2 at 0.7411 0.2294 0.9988
O ×2 at 0.8325 0.0484 0.4995
O ×2 at 0.0243 0.3323 0.6717
O ×2 at 0.8582 0.3363 0.3282
O ×2 at 0.5235 0.2455 0.6224
O ×2 at 0.4029 0.2458 0.3778
O ×2 at 0.8314 0.0186 0.8108
O ×2 at 0.5263 0.0147 0.1843
Volume 179.3 Å³ per formula unit, formation energy -823 kcal/mol

---

### ZnEuBiNbO6
Space group R3 (No. 146), 30 atoms in the conventional cell
Cell: a = 5.702 Å, c = 13.899 Å
Eu ×3 at 0.3333 0.6667 0.4026
Nb ×3 at 0.3333 0.6667 0.6565
Zn ×3 at 0.3333 0.6667 0.1592
Bi ×3 at 0.3333 0.6667 0.8777
O ×9 at 0.9945 0.5567 0.2593
O ×9 at 0.6998 0.7833 0.0978
Volume 130.4 Å³ per formula unit, formation energy -552 kcal/mol

---

### Eu2BiSbO6
Space group Pn-3 (No. 201), 40 atoms in the conventional cell, origin choice 2
Cell: a = 8.367 Å
Eu ×2 at 0.2500 0.2500 0.2500
Eu ×6 at 0.7500 0.7500 0.2500
Bi ×4 at 0.5000 0.5000 0.5000
Sb ×4 at 0.0000 0.0000 0.0000
O ×24 at 0.9653 0.0422 0.2306
Volume 146.4 Å³ per formula unit, formation energy -513 kcal/mol

---

### Sr2EuBiO6
Space group Pn-3 (No. 201), 40 atoms in the conventional cell, origin choice 2
Cell: a = 8.458 Å
Sr ×2 at 0.2500 0.2500 0.2500
Sr ×6 at 0.7500 0.7500 0.2500
Eu ×4 at 0.0000 0.0000 0.0000
Bi ×4 at 0.5000 0.5000 0.5000
O ×24 at 0.9643 0.0436 0.2609
Volume 151.2 Å³ per formula unit, formation energy -587 kcal/mol

---

### Sr2EuBiO6
Space group P2_1/c (No. 14), 20 atoms in the conventional cell
Cell: a = 5.892 Å, b = 6.029 Å, c = 10.239 Å, β = 124.92 °
Sr ×4 at 0.2616 0.5456 0.2499
Eu ×2 at 0.0000 0.0000 0.0000
Bi ×2 at 0.5000 0.0000 0.5000
O ×4 at 0.1667 0.9650 0.2619
O ×4 at 0.6384 0.2837 0.4473
O ×4 at 0.7360 0.8048 0.4516
Volume 149.1 Å³ per formula unit, formation energy -596 kcal/mol

---

### SrZnEuBiO6
Space group P1 (No. 1), 10 atoms in the conventional cell
Cell: a = 5.672 Å, b = 5.693 Å, c = 5.703 Å, α = 90.59 °, β = 119.49 °, γ = 119.60 °
Sr ×1 at 0.5012 0.7570 0.2620
Eu ×1 at 0.4965 0.2741 0.7215
Zn ×1 at 0.0038 0.5084 0.4979
Bi ×1 at 0.9980 0.0001 0.9980
O ×1 at 0.8886 0.6807 0.7025
O ×1 at 0.1131 0.3023 0.3139
O ×1 at 0.8705 0.2005 0.7076
O ×1 at 0.1339 0.8381 0.3335
O ×1 at 0.4869 0.2352 0.1200
O ×1 at 0.5075 0.7036 0.8431
Volume 131.3 Å³ per formula unit, formation energy -509 kcal/mol